Isostructural Rb2NdA5, A = Cl, Br and I, Pnma (No. 62) (calculated, ±0.03 eV per atom)

compound,a (Å),b (Å),c (Å),energy of formation (eV per formula unit)
Rb2NdCl5,12.930,8.840,8.070,-20.27
Rb2NdBr5,13.471,9.269,8.476,-17.24
Rb2NdI5,14.326,9.912,9.123,-13.79


Isostructural Rb2TlAlL6, L = Cl, Br and I, Fm-3m (No. 225)

| compound | a (Å) | volume per formula unit (Å³) | formation energy from the elements (eV per formula unit) |
| --- | --- | --- | --- |
| Rb2TlAlCl6 | 10.561 | 294.5 | -18.61 |
| Rb2TlAlBr6 | 11.107 | 342.5 | -14.75 |
| Rb2TlAlI6 | 11.914 | 422.7 | -10.61 |


Isostructural Rb2TlGaL6, L = F, Cl, Br and I, Fm-3m (No. 225) (±0.03 eV/atom)

compound,a (Å),energy of formation (eV/atom)
Rb2TlGaF6,8.959,-2.782
Rb2TlGaCl6,10.606,-1.658
Rb2TlGaBr6,11.132,-1.316
Rb2TlGaI6,11.915,-0.952


Isostructural Rb2TlYA6, A = Cl, Br and I, Fm-3m (No. 225)

compound: Rb2TlYCl6, Rb2TlYBr6, Rb2TlYI6
a (Å): 11.194, 11.711, 12.488
volume per formula unit (Å³): 350.7, 401.5, 486.8
formation energy from the elements (eV/atom): -2.156, -1.801, -1.398